# Relaxed crystal structures (calculated, from a machine-learned potential, ±3 kJ/mol per atom)

### BaSrMo2O6
Space group Fm-3m (No. 225), 40 atoms in the conventional cell
Cell: a = 7.989 Å
Ba ×4; neighbours 12 O at 2.82 Å
Sr ×4; neighbours 12 O at 2.82 Å
Mo ×8; neighbours 6 O at 2.00 Å
O ×24; neighbours 2 Mo at 2.00 Å, 2 Ba at 2.82 Å, 2 Sr at 2.82 Å
Volume 127.5 Å³ per formula unit, formation energy -2532 kJ/mol
Same arrangement of atoms: KPrSn2O6, KNaMg2F6, NaCeHf2O6, KEuNb2O6

### BaTb2Mo4O16
Space group C2/c (No. 15), 92 atoms in the conventional cell
Cell: a = 5.209 Å, b = 12.540 Å, c = 19.267 Å, β = 91.81 °
Ba ×4; neighbours 10 O at 2.66–3.11 Å
Tb ×8; neighbours 8 O at 2.31–2.43 Å
Mo ×8; neighbours 5 O at 1.71–2.56 Å
Mo ×8; neighbours 4 O at 1.72–1.84 Å
O ×8; neighbours 1 Mo at 1.84 Å, 2 Tb at 2.38–2.43 Å
O ×8; neighbours 1 Mo at 1.84 Å, 2 Tb at 2.35–2.37 Å
O ×8; neighbours 1 Mo at 1.71 Å, 1 Ba at 2.92 Å
O ×8; neighbours 1 Mo at 1.77 Å, 1 Tb at 2.36 Å, 1 Ba at 3.11 Å
O ×8; neighbours 1 Mo at 1.80 Å, 1 Tb at 2.31 Å, 1 Ba at 2.95 Å
O ×8; neighbours 1 Mo at 1.82 Å, 2 Tb at 2.42 Å
O ×8; neighbours 2 Mo at 1.74–2.56 Å, 1 Ba at 2.67 Å
O ×8; neighbours 1 Mo at 1.72 Å, 1 Ba at 2.66 Å
Volume 314.5 Å³ per formula unit, formation energy -5913 kJ/mol

### Ba5Ti4MoO15
Space group Cm (No. 8), 50 atoms in the conventional cell
Cell: a = 5.643 Å, b = 28.215 Å, c = 4.003 Å, β = 90.10 °
Ba ×4; neighbours 12 O at 2.77–2.89 Å
Ba ×4; neighbours 12 O at 2.77–2.87 Å
Ba ×2; neighbours 12 O at 2.81–2.84 Å
Ti ×4; neighbours 6 O at 1.88–2.12 Å
Ti ×4; neighbours 6 O at 1.85–2.15 Å
Mo ×2; neighbours 6 O at 2.00–2.03 Å
O ×4; neighbours 2 Ti at 1.92–2.05 Å, 4 Ba at 2.77–2.88 Å
O ×4; neighbours 1 Ti at 1.95 Å, 1 Mo at 2.03 Å, 4 Ba at 2.82–2.87 Å
O ×4; neighbours 1 Ti at 2.01 Å, 1 Mo at 2.01 Å, 4 Ba at 2.81–2.86 Å
O ×4; neighbours 2 Ti at 1.95–2.06 Å, 4 Ba at 2.77–2.85 Å
O ×4; neighbours 2 Ti at 1.92–2.08 Å, 4 Ba at 2.77–2.89 Å
O ×4; neighbours 2 Ti at 1.85–2.15 Å, 4 Ba at 2.78–2.86 Å
O ×4; neighbours 2 Ti at 1.88–2.12 Å, 4 Ba at 2.80–2.84 Å
O ×2; neighbours 2 Mo at 2.00 Å, 4 Ba at 2.82–2.86 Å
Volume 318.6 Å³ per formula unit, formation energy -7895 kJ/mol

---

# Relaxed crystal structure (±0.03 eV/atom)

### TlBa2Mo2O7
Space group P1 (No. 1), 12 atoms in the conventional cell
Cell: a = 3.881 Å, b = 4.128 Å, c = 11.267 Å, α = 98.36 °, β = 90.40 °, γ = 90.23 °
Ba ×1 at 0.4929 0.4306 0.2867; neighbours 9 O at 2.57–3.01 Å
Ba ×1 at 0.5075 0.6019 0.7134; neighbours 9 O at 2.56–3.07 Å
Tl ×1 at 0.0005 0.9575 0.5000; neighbours 4 O at 2.36–2.70 Å
Mo ×1 at 0.9668 0.8621 0.0884; neighbours 6 O at 1.84–2.08 Å, 1 Mo at 2.59 Å
Mo ×1 at 0.0325 0.1926 0.9115; neighbours 6 O at 1.84–2.08 Å, 1 Mo at 2.59 Å
O ×1 at 0.5021 0.2835 0.5004; neighbours 2 Tl at 2.36 Å, 2 Ba at 2.56 Å
O ×1 at 0.4932 0.8548 0.0908; neighbours 2 Mo at 1.84–2.04 Å, 2 Ba at 3.00 Å
O ×1 at 0.9841 0.3603 0.0911; neighbours 3 Mo at 2.05–2.08 Å, 2 Ba at 2.91–2.93 Å
O ×1 at 0.5061 0.2015 0.9091; neighbours 2 Mo at 1.84–2.04 Å, 2 Ba at 2.94–3.07 Å
O ×1 at 0.0158 0.6942 0.9086; neighbours 3 Mo at 2.05–2.08 Å, 2 Ba at 2.91–2.93 Å
O ×1 at 0.0151 0.9368 0.2597; neighbours 1 Mo at 1.92 Å, 1 Tl at 2.70 Å, 4 Ba at 2.73–2.95 Å
O ×1 at 0.9834 0.1244 0.7403; neighbours 1 Mo at 1.92 Å, 1 Tl at 2.70 Å, 4 Ba at 2.75–2.96 Å
Volume 178.6 Å³ per formula unit, formation energy −2.220 eV/atom